Crystal structures (calculated, ±5 kJ/mol per atom)

### Ni3H
Space group Immm (No. 71), 8 atoms in the conventional cell
Cell: a = 2.516 Å, b = 3.580 Å, c = 7.556 Å
Ni ×4; neighbours 2 H at 1.80 Å
Ni ×2; neighbours 2 H at 1.79 Å
H ×2; neighbours 6 Ni at 1.79 Å
Volume 34.0 Å³ per formula unit, formation energy 8 kJ/mol

### Ca3Pb3I14
Space group P-1 (No. 2), 40 atoms in the conventional cell
Cell: a = 4.360 Å, b = 16.119 Å, c = 23.258 Å, α = 99.02 °, β = 92.96 °, γ = 92.35 °
Ca ×2; neighbours 6 I at 3.00–3.30 Å
Ca ×2; neighbours 8 I at 3.05–4.04 Å
Ca ×2; neighbours 6 I at 3.04–3.18 Å
Pb ×2; neighbours 7 I at 3.12–3.58 Å
Pb ×2; neighbours 6 I at 3.00–3.69 Å
Pb ×2; neighbours 6 I at 3.09–3.42 Å
I ×2; neighbours 1 I at 2.94 Å, 2 Pb at 3.27–3.34 Å
I ×2; neighbours 2 Ca at 3.00–3.03 Å, 1 Pb at 3.39 Å
I ×2; neighbours 2 Ca at 3.14–3.21 Å, 2 Pb at 3.52–3.58 Å
I ×2; neighbours 2 Pb at 3.00–3.02 Å, 1 Ca at 4.04 Å
I ×2; neighbours 2 Ca at 3.05–3.07 Å
I ×2; neighbours 2 I at 2.91–2.94 Å, 1 Ca at 3.29 Å
I ×2; neighbours 1 I at 2.91 Å, 1 Ca at 3.30 Å, 2 Pb at 3.63–3.69 Å
I ×2; neighbours 2 Pb at 3.09 Å, 1 Ca at 3.55 Å
I ×2; neighbours 2 Ca at 3.06–3.09 Å, 1 Pb at 3.42 Å
I ×2; neighbours 1 Pb at 3.03 Å, 2 Ca at 3.37 Å
I ×2; neighbours 2 Ca at 3.15–3.18 Å, 1 Pb at 3.17 Å
I ×2; neighbours 1 Pb at 3.09 Å, 2 Ca at 3.23–3.30 Å
I ×2; neighbours 2 Pb at 3.12 Å, 1 Ca at 3.18 Å
I ×2; neighbours 1 Ca at 3.04 Å, 2 Pb at 3.34–3.38 Å
Volume 805.1 Å³ per formula unit, formation energy -1995 kJ/mol

### K4Be3O5
Space group C2/c (No. 15), 48 atoms in the conventional cell
Cell: a = 10.215 Å, b = 7.205 Å, c = 10.657 Å, β = 118.05 °
K ×8; neighbours 6 O at 2.56–3.36 Å
K ×8; neighbours 6 O at 2.63–3.12 Å
Be ×4; neighbours 3 O at 1.52–1.55 Å
Be ×4; neighbours 3 O at 1.52–1.54 Å
Be ×4; neighbours 4 O at 1.66–1.68 Å
O ×4; neighbours 2 Be at 1.52 Å, 6 K at 2.94–3.36 Å
O ×8; neighbours 2 Be at 1.55–1.66 Å, 4 K at 2.56–2.82 Å
O ×8; neighbours 2 Be at 1.54–1.68 Å, 5 K at 2.61–3.12 Å
Volume 173.1 Å³ per formula unit, formation energy -2675 kJ/mol

### Mg2LaMo3S8
Space group R-3m (No. 166), 42 atoms in the conventional cell
Cell: a = 7.440 Å, c = 18.835 Å
La ×3; neighbours 6 S at 2.80 Å
Mg ×6; neighbours 4 S at 2.42–2.53 Å
Mo ×9; neighbours 6 S at 2.50–2.56 Å
S ×6; neighbours 1 Mg at 2.53 Å, 3 Mo at 2.56 Å
S ×18; neighbours 1 Mg at 2.42 Å, 2 Mo at 2.50 Å, 1 La at 2.80 Å
Volume 301.0 Å³ per formula unit, formation energy -1441 kJ/mol

### Ti4ZnAl11
Space group P4mm (No. 99), 16 atoms in the conventional cell
Cell: a = 3.892 Å, c = 16.478 Å
Ti ×1; neighbours 12 Al at 2.75–2.95 Å, 5 Ti at 3.89 Å
Ti ×1; neighbours 12 Al at 2.75–2.92 Å, 5 Ti at 3.89 Å
Ti ×1; neighbours 8 Al at 2.73–2.88 Å, 4 Zn at 2.75 Å, 5 Ti at 3.89 Å
Ti ×1; neighbours 12 Al at 2.75–2.92 Å, 5 Ti at 3.89 Å
Al ×2; neighbours 4 Ti at 2.73–2.77 Å, 6 Al at 2.75–2.84 Å, 2 Zn at 2.78 Å
Al ×2; neighbours 4 Ti at 2.75–2.77 Å, 8 Al at 2.75–2.86 Å
Al ×2; neighbours 6 Al at 2.75–2.83 Å, 2 Zn at 2.83 Å, 4 Ti at 2.88–2.95 Å
Al ×2; neighbours 8 Al at 2.75–2.85 Å, 4 Ti at 2.92 Å
Al ×1; neighbours 4 Ti at 2.75 Å, 8 Al at 2.84 Å
Al ×1; neighbours 4 Ti at 2.76 Å, 8 Al at 2.83–2.86 Å
Al ×1; neighbours 4 Ti at 2.75 Å, 8 Al at 2.84 Å
Zn ×1; neighbours 4 Ti at 2.75 Å, 8 Al at 2.78–2.83 Å
Volume 249.6 Å³ per formula unit, formation energy -600 kJ/mol

### SnH4Cl2O2
Space group P2_1/c (No. 14), 36 atoms in the conventional cell
Cell: a = 9.093 Å, b = 7.126 Å, c = 8.878 Å, β = 114.30 °
Sn ×4; neighbours 1 O at 2.32 Å, 5 Cl at 2.51–3.35 Å
H ×4; neighbours 1 O at 0.99 Å
H ×4; neighbours 1 O at 0.99 Å
H ×4; neighbours 1 O at 0.98 Å
H ×4; neighbours 1 O at 0.97 Å
Cl ×4; neighbours 2 Sn at 2.51–3.35 Å
Cl ×4; neighbours 3 Sn at 2.56–3.29 Å
O ×4; neighbours 2 H at 0.99 Å, 1 Sn at 2.32 Å
O ×4; neighbours 2 H at 0.97 Å
Volume 131.1 Å³ per formula unit, formation energy -990 kJ/mol

### BaCa2I6
Space group P-4b2 (No. 117), 36 atoms in the conventional cell
Cell: a = 7.986 Å, c = 23.565 Å
Ba ×2; neighbours 8 I at 3.51–3.54 Å
Ba ×2; neighbours 8 I at 3.48–3.52 Å
Ca ×4; neighbours 8 I at 3.09–3.81 Å
Ca ×4; neighbours 6 I at 3.04–3.45 Å
I ×8; neighbours 1 Ca at 3.04 Å, 2 Ba at 3.48–3.52 Å
I ×8; neighbours 2 Ca at 3.09–3.77 Å, 2 Ba at 3.51–3.54 Å
I ×8; neighbours 4 Ca at 3.10–3.81 Å
Volume 375.7 Å³ per formula unit, formation energy -1595 kJ/mol

### LiFeSnO4
Space group P4_322 (No. 95), 28 atoms in the conventional cell
Cell: a = 6.018 Å, c = 8.442 Å
Li ×4; neighbours 6 O at 2.02–2.20 Å
Fe ×4; neighbours 6 O at 1.95–2.07 Å
Sn ×4; neighbours 4 O at 1.94–1.97 Å
O ×8; neighbours 1 Sn at 1.94 Å, 1 Fe at 1.95 Å, 2 Li at 2.02–2.13 Å
O ×8; neighbours 1 Sn at 1.97 Å, 2 Fe at 2.01–2.07 Å, 1 Li at 2.20 Å
Volume 76.4 Å³ per formula unit, formation energy -1267 kJ/mol

---

Crystal structure (±0.03 eV per atom)

### CaSnO2
Space group Cm (No. 8), 32 atoms in the conventional cell
Cell: a = 17.728 Å, b = 3.207 Å, c = 11.325 Å, β = 129.18 °
Ca ×2 at 0.4067 0.5000 0.9192; neighbours 7 O at 2.33–3.09 Å
Ca ×2 at 0.2688 0.0000 0.0930; neighbours 5 O at 2.28–2.41 Å
Ca ×2 at 0.0024 0.5000 0.3193; neighbours 5 O at 2.25–2.36 Å
Ca ×2 at 0.6491 0.0000 0.6881; neighbours 7 O at 2.38–2.46 Å
Sn ×2 at 0.5523 0.5000 0.8389; neighbours 6 O at 2.00–2.21 Å
Sn ×2 at 0.2504 0.0000 0.5672; neighbours 2 O at 2.11–2.26 Å
Sn ×2 at 0.3767 0.5000 0.4422; neighbours 2 O at 2.14–2.28 Å
Sn ×2 at 0.1378 0.5000 0.2175; neighbours 3 O at 2.05–2.20 Å
O ×2 at 0.1254 0.0000 0.0736; neighbours 3 Sn at 2.10–2.20 Å, 2 Ca at 2.41–3.09 Å
O ×2 at 0.5274 0.5000 0.6404; neighbours 2 Sn at 2.00–2.14 Å, 2 Ca at 2.46 Å
O ×2 at 0.1064 0.0000 0.4900; neighbours 1 Sn at 2.11 Å, 4 Ca at 2.28–2.46 Å
O ×2 at 0.4691 0.0000 0.8140; neighbours 2 Sn at 2.07 Å, 2 Ca at 2.62 Å
O ×2 at 0.6591 0.0000 0.9079; neighbours 2 Sn at 2.21 Å, 3 Ca at 2.37 Å
O ×2 at 0.2804 0.0000 0.7927; neighbours 1 Sn at 2.26 Å, 4 Ca at 2.36–2.43 Å
O ×2 at 0.9919 0.5000 0.1105; neighbours 1 Sn at 2.05 Å, 3 Ca at 2.25–2.33 Å
O ×2 at 0.3817 0.5000 0.2461; neighbours 1 Sn at 2.28 Å, 4 Ca at 2.28–2.36 Å
Volume 62.4 Å³ per formula unit, formation energy -8.91 eV per formula unit